Relaxed crystal structures (calculated, ±3 kJ/mol per atom)

### LiCoPO4
Space group P2_1/c (No. 14), 56 atoms in the conventional cell
Cell: a = 7.603 Å, b = 4.848 Å, c = 17.117 Å, β = 91.60 °
Li ×4 at 0.9979 0.3035 0.5917; neighbours 4 O at 1.93–2.35 Å
Li ×4 at 0.4855 0.9680 0.8159; neighbours 4 O at 1.94–2.07 Å
Co ×4 at 0.8544 0.3851 0.7782; neighbours 5 O at 2.00–2.17 Å
Co ×4 at 0.6493 0.7271 0.5195; neighbours 5 O at 1.94–2.27 Å
P ×4 at 0.7405 0.9698 0.6838; neighbours 4 O at 1.51–1.58 Å
P ×4 at 0.7572 0.2163 0.9371; neighbours 4 O at 1.53–1.57 Å
O ×4 at 0.9296 0.1028 0.6930; neighbours 1 P at 1.58 Å, 2 Co at 2.00–2.09 Å, 1 Li at 2.07 Å
O ×4 at 0.8279 0.0819 0.0128; neighbours 1 P at 1.53 Å, 1 Li at 1.93 Å, 1 Co at 2.03 Å
O ×4 at 0.8689 0.1235 0.8686; neighbours 1 P at 1.53 Å, 1 Li at 1.96 Å, 1 Co at 2.00 Å
O ×4 at 0.6787 0.0053 0.6000; neighbours 1 P at 1.51 Å, 1 Co at 1.94 Å
O ×4 at 0.7428 0.6670 0.7078; neighbours 1 P at 1.52 Å, 1 Co at 2.00 Å, 1 Li at 2.02 Å
O ×4 at 0.7562 0.5325 0.9374; neighbours 1 P at 1.53 Å, 1 Co at 2.01 Å, 1 Li at 2.35 Å
O ×4 at 0.6282 0.1458 0.7381; neighbours 1 P at 1.54 Å, 2 Li at 1.94–2.00 Å, 1 Co at 2.17 Å
O ×4 at 0.5691 0.0879 0.9267; neighbours 1 P at 1.57 Å, 2 Co at 2.04–2.27 Å, 1 Li at 2.07 Å
Volume 78.8 Å³ per formula unit, formation energy -1525 kJ/mol

---

### LiCoP2O7
Space group Pc (No. 7), 44 atoms in the conventional cell
Cell: a = 7.833 Å, b = 5.056 Å, c = 13.268 Å, β = 109.58 °
Li ×2 at 0.5789 0.5329 0.8324; neighbours 5 O at 1.98–2.44 Å
Li ×2 at 0.0323 0.9232 0.1532; neighbours 4 O at 1.90–2.41 Å
Co ×2 at 0.2728 0.9805 0.3634; neighbours 6 O at 1.85–2.12 Å
Co ×2 at 0.7281 0.5030 0.1472; neighbours 6 O at 1.87–2.07 Å
P ×2 at 0.1796 0.4477 0.2045; neighbours 4 O at 1.51–1.61 Å
P ×2 at 0.7032 0.0168 0.9825; neighbours 4 O at 1.51–1.61 Å
P ×2 at 0.2960 0.4912 0.5177; neighbours 4 O at 1.49–1.60 Å
P ×2 at 0.8215 0.9745 0.3018; neighbours 4 O at 1.51–1.60 Å
O ×2 at 0.7239 0.2892 0.7762; neighbours 1 P at 1.52 Å, 1 Li at 1.98 Å, 1 Co at 2.02 Å
O ×2 at 0.8541 0.9793 0.9262; neighbours 2 P at 1.60 Å
O ×2 at 0.7089 0.7951 0.7422; neighbours 1 P at 1.51 Å, 1 Co at 2.00 Å, 1 Li at 2.25 Å
O ×2 at 0.4805 0.4233 0.5955; neighbours 1 P at 1.51 Å, 1 Co at 1.87 Å
O ×2 at 0.6929 0.3092 0.0050; neighbours 1 P at 1.52 Å, 1 Co at 2.06 Å, 1 Li at 2.44 Å
O ×2 at 0.2864 0.7792 0.4826; neighbours 1 P at 1.52 Å, 1 Co at 1.85 Å
O ×2 at 0.2210 0.3051 0.4261; neighbours 1 P at 1.49 Å, 1 Co at 1.94 Å
O ×2 at 0.5302 0.9039 0.9037; neighbours 1 P at 1.52 Å, 1 Co at 1.99 Å, 1 Li at 2.19 Å
O ×2 at 0.9851 0.4738 0.1992; neighbours 1 P at 1.51 Å, 1 Co at 1.90 Å, 1 Li at 2.41 Å
O ×2 at 0.3092 0.3597 0.7800; neighbours 1 P at 1.52 Å, 1 Co at 2.12 Å, 1 Li at 2.17 Å
O ×2 at 0.0075 0.9563 0.2922; neighbours 1 P at 1.51 Å, 1 Li at 1.93 Å, 1 Co at 1.98 Å
O ×2 at 0.1613 0.4643 0.5848; neighbours 2 P at 1.60 Å
O ×2 at 0.2456 0.8360 0.7199; neighbours 1 P at 1.52 Å, 1 Li at 2.02 Å, 1 Co at 2.06 Å
O ×2 at 0.7822 0.8543 0.0828; neighbours 1 P at 1.51 Å, 1 Li at 1.90 Å, 1 Co at 2.07 Å
Volume 123.8 Å³ per formula unit, formation energy -2327 kJ/mol

---

### LiCoP4O12
Space group P2_12_12_1 (No. 19), 72 atoms in the conventional cell
Cell: a = 8.980 Å, b = 9.261 Å, c = 10.098 Å
Li ×4 at 0.1459 0.2475 0.6776; neighbours 4 O at 1.79–2.08 Å
Co ×4 at 0.5033 0.7645 0.7932; neighbours 6 O at 1.95–2.03 Å
P ×4 at 0.9986 0.0175 0.0184; neighbours 4 O at 1.48–1.58 Å
P ×4 at 0.6963 0.5470 0.6119; neighbours 4 O at 1.48–1.57 Å
P ×4 at 0.9965 0.4441 0.8833; neighbours 4 O at 1.46–1.62 Å
P ×4 at 0.7969 0.9635 0.3966; neighbours 4 O at 1.48–1.57 Å
O ×4 at 0.1489 0.1049 0.3675; neighbours 1 P at 1.48 Å, 1 Co at 1.97 Å
O ×4 at 0.3807 0.1224 0.0093; neighbours 2 P at 1.57–1.62 Å
O ×4 at 0.9990 0.8465 0.7303; neighbours 1 P at 1.46 Å, 1 Li at 1.84 Å
O ×4 at 0.3209 0.1474 0.7721; neighbours 1 P at 1.50 Å, 1 Co at 2.03 Å, 1 Li at 2.06 Å
O ×4 at 0.6517 0.0825 0.0385; neighbours 2 P at 1.56–1.62 Å
O ×4 at 0.3761 0.4426 0.0877; neighbours 2 P at 1.57 Å
O ×4 at 0.3254 0.3787 0.6292; neighbours 1 P at 1.51 Å, 1 Co at 2.02 Å, 1 Li at 2.08 Å
O ×4 at 0.4915 0.6402 0.9493; neighbours 1 P at 1.50 Å, 1 Co at 1.95 Å
O ×4 at 0.1468 0.3624 0.2056; neighbours 1 P at 1.48 Å, 1 Co at 2.00 Å
O ×4 at 0.8646 0.5531 0.5719; neighbours 2 P at 1.57 Å
O ×4 at 0.5316 0.4013 0.3734; neighbours 1 P at 1.46 Å, 1 Li at 1.79 Å
O ×4 at 0.9921 0.1191 0.1319; neighbours 1 P at 1.48 Å, 1 Co at 1.95 Å
Volume 209.9 Å³ per formula unit, formation energy -3907 kJ/mol

---

### LiCoP4O12
Space group Pbcn (No. 60), 72 atoms in the conventional cell
Cell: a = 12.537 Å, b = 8.229 Å, c = 9.109 Å
Li ×4 at 0.0000 0.0041 0.2500; neighbours 4 O at 1.88–2.03 Å
Co ×4 at 0.0000 0.3682 0.2500; neighbours 6 O at 1.94–2.00 Å
P ×8 at 0.6376 0.3228 0.5014; neighbours 4 O at 1.46–1.60 Å
P ×8 at 0.8496 0.5347 0.0072; neighbours 4 O at 1.49–1.58 Å
O ×8 at 0.6269 0.8701 0.3711; neighbours 1 P at 1.50 Å, 1 Co at 1.94 Å
O ×8 at 0.0610 0.8118 0.8721; neighbours 1 P at 1.50 Å, 1 Co at 2.00 Å, 1 Li at 2.03 Å
O ×8 at 0.2578 0.6002 0.4261; neighbours 2 P at 1.57–1.60 Å
O ×8 at 0.3212 0.1450 0.0386; neighbours 2 P at 1.58–1.59 Å
O ×8 at 0.5679 0.0383 0.1245; neighbours 1 P at 1.49 Å, 1 Co at 2.00 Å
O ×8 at 0.1058 0.0908 0.6316; neighbours 1 P at 1.46 Å, 1 Li at 1.88 Å
Volume 234.9 Å³ per formula unit, formation energy -3968 kJ/mol

---

### LiCo3P4O15
Space group P1 (No. 1), 92 atoms in the conventional cell
Cell: a = 6.275 Å, b = 10.365 Å, c = 17.089 Å, α = 91.12 °, β = 91.79 °, γ = 90.18 °
Li: neighbours 3 to 5 O at 1.85–2.42 Å
Co: neighbours 6 O at 1.87–2.19 Å
P: neighbours 4 O at 1.47–1.61 Å
O: neighbours 1 to 2 P at 1.47–1.61 Å, 0 to 2 Co at 1.87–2.19 Å, 0 to 2 Li at 1.85–2.42 Å
Volume 277.7 Å³ per formula unit, formation energy -4481 kJ/mol

---

### LiCoPO4
Space group P6_1 (No. 169), 168 atoms in the conventional cell
Cell: a = 9.722 Å, c = 23.597 Å
Li ×6 at 0.9240 0.9060 0.5199; neighbours 3 O at 1.88–2.07 Å
Li ×6 at 0.5868 0.5552 0.8693; neighbours 4 O at 1.94–2.14 Å
Li ×6 at 0.4594 0.4039 0.0274; neighbours 4 O at 1.94–2.06 Å
Li ×6 at 0.4740 0.4245 0.6803; neighbours 4 O at 1.85–2.11 Å
Co ×6 at 0.8278 0.7356 0.1046; neighbours 4 O at 1.96–2.01 Å
Co ×6 at 0.7463 0.6668 0.7527; neighbours 4 O at 1.94–1.97 Å
Co ×6 at 0.7507 0.6237 0.4280; neighbours 4 O at 1.90–2.00 Å
Co ×6 at 0.6698 0.3552 0.5882; neighbours 4 O at 1.92–1.97 Å
P ×6 at 0.7840 0.6944 0.6222; neighbours 4 O at 1.52–1.55 Å
P ×6 at 0.7425 0.6640 0.3016; neighbours 4 O at 1.53–1.55 Å
P ×6 at 0.7687 0.6359 0.9739; neighbours 4 O at 1.52–1.55 Å
P ×6 at 0.6455 0.3718 0.1299; neighbours 4 O at 1.53 Å
O ×6 at 0.7739 0.7305 0.9207; neighbours 1 P at 1.54 Å, 1 Co at 1.98 Å, 1 Li at 2.14 Å
O ×6 at 0.9022 0.8214 0.3078; neighbours 1 P at 1.55 Å, 1 Li at 1.88 Å, 1 Co at 2.01 Å
O ×6 at 0.6748 0.6486 0.6738; neighbours 1 P at 1.53 Å, 1 Co at 1.96 Å, 1 Li at 2.08 Å
O ×6 at 0.9706 0.8299 0.7644; neighbours 1 P at 1.54 Å, 1 Co at 1.97 Å, 1 Li at 2.00 Å
O ×6 at 0.7582 0.7226 0.0258; neighbours 1 P at 1.52 Å, 1 Co at 1.96 Å
O ×6 at 0.6497 0.6322 0.3571; neighbours 1 P at 1.53 Å, 1 Co at 1.96 Å, 1 Li at 2.12 Å
O ×6 at 0.9439 0.7129 0.6433; neighbours 1 P at 1.55 Å, 1 Co at 1.99 Å, 2 Li at 2.06 Å
O ×6 at 0.6665 0.5370 0.1401; neighbours 1 P at 1.53 Å, 1 Li at 1.85 Å, 1 Co at 1.97 Å
O ×6 at 0.7012 0.5700 0.5760; neighbours 1 P at 1.52 Å, 1 Co at 1.97 Å, 1 Li at 2.05 Å
O ×6 at 0.9644 0.6441 0.4201; neighbours 1 P at 1.54 Å, 1 Co at 2.00 Å, 1 Li at 2.04 Å
O ×6 at 0.9175 0.6163 0.9741; neighbours 1 P at 1.55 Å, 1 Co at 1.94 Å, 1 Li at 1.94 Å
O ×6 at 0.6223 0.4680 0.9695; neighbours 1 P at 1.54 Å, 1 Li at 1.94 Å, 1 Co at 1.97 Å
O ×6 at 0.7855 0.5344 0.2912; neighbours 1 P at 1.53 Å, 1 Co at 1.92 Å, 1 Li at 2.11 Å
O ×6 at 0.6005 0.4114 0.4491; neighbours 1 P at 1.53 Å, 1 Co at 1.90 Å
O ×6 at 0.7595 0.4716 0.7475; neighbours 1 P at 1.54 Å, 1 Co at 1.97 Å, 1 Li at 2.02 Å
O ×6 at 0.6908 0.4238 0.8495; neighbours 1 P at 1.54 Å, 1 Co at 1.93 Å, 1 Li at 2.04 Å
Volume 80.5 Å³ per formula unit, formation energy -1526 kJ/mol

---

### Li2CoP4O12
Space group P-1 (No. 2), 19 atoms in the conventional cell
Cell: a = 5.121 Å, b = 6.973 Å, c = 7.052 Å, α = 107.64 °, β = 94.28 °, γ = 108.38 °
Li ×2 at 0.6604 0.7228 0.5619; neighbours 5 O at 1.93–2.19 Å
Co ×1 at 0.0000 0.0000 0.0000; neighbours 4 O at 1.97 Å
P ×2 at 0.6609 0.2072 0.7936; neighbours 4 O at 1.46–1.60 Å
P ×2 at 0.1373 0.5789 0.7700; neighbours 4 O at 1.47–1.60 Å
O ×2 at 0.7109 0.0091 0.8061; neighbours 1 P at 1.51 Å, 1 Co at 1.97 Å, 1 Li at 2.13 Å
O ×2 at 0.6608 0.3526 0.0182; neighbours 2 P at 1.60 Å
O ×2 at 0.0313 0.2762 0.2051; neighbours 1 P at 1.50 Å, 1 Co at 1.98 Å, 1 Li at 2.19 Å
O ×2 at 0.6960 0.4388 0.3909; neighbours 1 P at 1.47 Å, 2 Li at 1.93–2.05 Å
O ×2 at 0.9405 0.3424 0.7413; neighbours 2 P at 1.58 Å
O ×2 at 0.4077 0.1781 0.6607; neighbours 1 P at 1.46 Å, 1 Li at 1.95 Å
Volume 223.7 Å³ per formula unit, formation energy -4387 kJ/mol

---

### LiCoP5O15
Space group P2_1/c (No. 14), 88 atoms in the conventional cell
Cell: a = 11.566 Å, b = 9.661 Å, c = 9.879 Å, β = 107.03 °
Li ×4 at 0.5149 0.5958 0.4091; neighbours 5 O at 1.85–2.43 Å
Co ×4 at 0.3406 0.8973 0.2847; neighbours 5 O at 1.96–2.12 Å
P ×4 at 0.4065 0.9095 0.6367; neighbours 4 O at 1.48–1.75 Å
P ×4 at 0.7443 0.4528 0.5476; neighbours 4 O at 1.47–1.67 Å
P ×4 at 0.2764 0.1783 0.5899; neighbours 4 O at 1.44–1.62 Å
P ×4 at 0.8832 0.1852 0.6177; neighbours 4 O at 1.45–1.69 Å
P ×4 at 0.1360 0.2919 0.3052; neighbours 4 O at 1.50–1.56 Å
O ×4 at 0.4104 0.8799 0.4907; neighbours 1 P at 1.48 Å, 1 Co at 1.96 Å
O ×4 at 0.2860 0.0241 0.6162; neighbours 2 P at 1.51–1.75 Å
O ×4 at 0.4879 0.0105 0.2709; neighbours 1 P at 1.51 Å, 1 Li at 1.95 Å, 1 Co at 2.06 Å
O ×4 at 0.6261 0.4858 0.5675; neighbours 1 P at 1.47 Å, 2 Li at 1.89–2.01 Å
O ×4 at 0.3692 0.7080 0.2119; neighbours 1 P at 1.49 Å, 1 Co at 2.03 Å, 1 Li at 2.43 Å
O ×4 at 0.7985 0.3157 0.6222; neighbours 2 P at 1.56–1.61 Å
O ×4 at 0.1801 0.1964 0.4357; neighbours 2 P at 1.55–1.61 Å
O ×4 at 0.9223 0.1718 0.4914; neighbours 1 P at 1.45 Å
O ×4 at 0.2408 0.9718 0.0936; neighbours 1 P at 1.47 Å, 1 Co at 2.03 Å
O ×4 at 0.8450 0.5568 0.6555; neighbours 2 P at 1.51–1.67 Å
O ×4 at 0.3833 0.2583 0.5979; neighbours 1 P at 1.44 Å, 1 Li at 1.85 Å
O ×4 at 0.2047 0.2406 0.6948; neighbours 2 P at 1.56–1.62 Å
O ×4 at 0.1693 0.9267 0.3171; neighbours 1 P at 1.48 Å, 1 Co at 2.12 Å
O ×4 at 0.0046 0.2434 0.7470; neighbours 2 P at 1.50–1.69 Å
O ×4 at 0.0080 0.0574 0.0245; neighbours 1 O at 1.20 Å
Volume 263.9 Å³ per formula unit, formation energy -4519 kJ/mol